Relaxed crystal structures (computed, ±0.03 eV per atom)

### GaFeO3
Space group Cm (No. 8), 10 atoms in the conventional cell
Cell: a = 11.135 Å, b = 3.146 Å, c = 4.850 Å, β = 115.49 °
Ga ×2; neighbours 4 O at 1.78–1.87 Å
Fe ×2; neighbours 4 O at 1.77–1.93 Å
O ×2; neighbours 1 Ga at 1.87 Å, 2 Fe at 1.89 Å
O ×2; neighbours 2 Ga at 1.86 Å, 1 Fe at 1.93 Å
O ×2; neighbours 1 Fe at 1.77 Å, 1 Ga at 1.78 Å
Volume 76.7 Å³ per formula unit, formation energy −9.03 eV per formula unit

---

### Ga2FeO4
Space group Imma (No. 74), 28 atoms in the conventional cell
Cell: a = 5.771 Å, b = 5.960 Å, c = 8.362 Å
Ga ×4; neighbours 4 O at 1.85–1.89 Å
Ga ×4; neighbours 6 O at 1.96–2.02 Å
Fe ×4; neighbours 6 O at 2.07–2.11 Å
O ×8; neighbours 3 Ga at 1.89–2.02 Å, 1 Fe at 2.11 Å
O ×8; neighbours 2 Ga at 1.85–1.96 Å, 2 Fe at 2.07 Å
Volume 71.9 Å³ per formula unit, formation energy −14.31 eV per formula unit